## Relaxed crystal structures (calculated, ±5 kJ/mol per atom)

Er2Ni15B9
Space group Cmce (No. 64), 208 atoms in the conventional cell
Cell: a = 15.783 Å, b = 11.569 Å, c = 11.196 Å
Er ×8 at 0.5000 0.2618 0.4594; neighbours 14 Ni at 2.70–3.06 Å, 5 B at 3.16–3.41 Å
Er ×8 at 0.2500 0.4397 0.2500; neighbours 8 B at 2.75–3.40 Å, 16 Ni at 2.77–3.24 Å
Ni ×4 at 0.5000 0.5000 0.5000; neighbours 6 B at 2.34–2.48 Å, 8 Ni at 2.60–2.71 Å, 2 Er at 2.79 Å
Ni ×4 at 0.5000 0.5000 0.0000; neighbours 4 B at 1.99–2.14 Å, 8 Ni at 2.54–2.56 Å, 2 Er at 3.06 Å
Ni ×8 at 0.5000 0.2357 0.2116; neighbours 4 B at 2.06–2.58 Å, 8 Ni at 2.56–2.71 Å, 2 Er at 2.79–2.82 Å
Ni ×8 at 0.7500 0.6792 0.2500; neighbours 4 B at 2.02–2.07 Å, 8 Ni at 2.51–2.82 Å, 2 Er at 2.77–3.01 Å
Ni ×16 at 0.9031 0.5883 0.3404; neighbours 4 B at 2.15–2.24 Å, 10 Ni at 2.51–3.06 Å, 2 Er at 2.85–3.13 Å
Ni ×16 at 0.3935 0.3645 0.0962; neighbours 4 B at 1.96–2.16 Å, 8 Ni at 2.44–2.95 Å, 2 Er at 2.70–2.98 Å
Ni ×16 at 0.8840 0.6104 0.1190; neighbours 5 B at 2.07–2.15 Å, 8 Ni at 2.51–2.95 Å, 2 Er at 2.95–3.24 Å
Ni ×16 at 0.3304 0.2763 0.4153; neighbours 4 B at 2.02–2.15 Å, 7 Ni at 2.38–2.78 Å, 2 Er at 2.73–2.93 Å
Ni ×16 at 0.4209 0.4104 0.3058; neighbours 4 B at 1.98–2.13 Å, 7 Ni at 2.44–2.71 Å, 2 Er at 2.73–2.79 Å
Ni ×16 at 0.7374 0.6006 0.0308; neighbours 5 B at 2.01–2.56 Å, 7 Ni at 2.38–2.65 Å, 2 Er at 3.09–3.18 Å
B ×8 at 0.3642 0.5000 0.0000; neighbours 7 Ni at 1.96–2.15 Å, 2 Er at 3.40 Å
B ×8 at 0.5000 0.4554 0.1721; neighbours 1 B at 1.86 Å, 8 Ni at 1.99–2.58 Å
B ×8 at 0.5000 0.0584 0.2004; neighbours 1 B at 1.86 Å, 8 Ni at 2.06–2.34 Å, 1 Er at 3.41 Å
B ×16 at 0.3700 0.2512 0.2433; neighbours 1 B at 1.94 Å, 7 Ni at 2.05–2.24 Å, 2 Er at 2.89–3.17 Å
B ×16 at 0.3521 0.4457 0.4490; neighbours 1 B at 1.70 Å, 7 Ni at 1.98–2.56 Å, 2 Er at 2.75–3.16 Å
B ×16 at 0.3002 0.2498 0.1008; neighbours 1 B at 1.94 Å, 7 Ni at 1.98–2.35 Å, 1 Er at 2.87 Å
Volume 255.5 Å³ per formula unit, formation energy −1000 kJ/mol

---

MgCrO2
Space group C2/m (No. 12), 32 atoms in the conventional cell
Cell: a = 15.985 Å, b = 2.872 Å, c = 9.284 Å, β = 115.96 °
Mg ×4 at 0.1704 0.5000 0.7045; neighbours 5 O at 2.06–2.10 Å
Mg ×4 at 0.4867 0.5000 0.6541; neighbours 3 O at 2.00 Å
Cr ×4 at 0.3518 0.0000 0.0126; neighbours 4 O at 1.95–2.08 Å
Cr ×4 at 0.3169 0.5000 0.6481; neighbours 6 O at 1.96–2.05 Å
O ×4 at 0.1891 0.0000 0.1458; neighbours 3 Cr at 1.95 Å, 1 Mg at 2.06 Å
O ×4 at 0.0891 0.5000 0.3100; neighbours 2 Cr at 1.99 Å, 2 Mg at 2.00 Å
O ×4 at 0.3785 0.5000 0.1893; neighbours 3 Mg at 2.00–2.08 Å, 2 Cr at 2.08 Å
O ×4 at 0.2154 0.0000 0.5882; neighbours 3 Cr at 2.02–2.05 Å, 2 Mg at 2.10 Å
Volume 47.9 Å³ per formula unit, formation energy −846 kJ/mol

---

La2NCl3
Space group Ibam (No. 72), 24 atoms in the conventional cell
Cell: a = 6.875 Å, b = 13.722 Å, c = 6.123 Å
La ×8 at 0.3216 0.5945 0.0000; neighbours 2 N at 2.35 Å, 6 Cl at 2.91–3.37 Å
N ×4 at 0.5000 0.5000 0.7500; neighbours 4 La at 2.35 Å
Cl ×4 at 0.0000 0.5000 0.7500; neighbours 4 La at 2.99 Å
Cl ×8 at 0.1915 0.8030 0.0000; neighbours 4 La at 2.91–3.37 Å
Volume 144.4 Å³ per formula unit, formation energy −1429 kJ/mol

---

KSrPrSbO6
Space group F-43m (No. 216), 40 atoms in the conventional cell
Cell: a = 8.300 Å
K ×4 at 0.2500 0.7500 0.2500; neighbours 12 O at 2.94 Å
Sr ×4 at 0.2500 0.7500 0.7500; neighbours 12 O at 2.94 Å
Pr ×4 at 0.0000 0.5000 0.5000; neighbours 6 O at 2.18 Å
Sb ×4 at 0.0000 0.0000 0.5000; neighbours 6 O at 1.97 Å
O ×24 at 0.2625 0.5000 0.5000; neighbours 1 Sb at 1.97 Å, 1 Pr at 2.18 Å, 2 Sr at 2.94 Å, 2 K at 2.94 Å
Volume 143.0 Å³ per formula unit, formation energy −2494 kJ/mol
Same arrangement of atoms: CaEuInFeO6, CaLaFeVO6, NaEuDySeO6, NaLaDyFeO6

---

Ti2W3As4
Space group P4_2/m (No. 84), 18 atoms in the conventional cell
Cell: a = 9.573 Å, c = 3.332 Å
Ti ×4 at 0.3084 0.1253 0.0000; neighbours 5 As at 2.55–2.61 Å, 6 W at 2.75–3.15 Å, 2 Ti at 3.33 Å
As ×4 at 0.0574 0.2146 0.0000; neighbours 3 Ti at 2.55–2.58 Å, 3 W at 2.62–2.79 Å
As ×4 at 0.5542 0.7152 0.5000; neighbours 4 W at 2.52–2.77 Å, 2 Ti at 2.61 Å
W ×2 at 0.0000 0.5000 0.0000; neighbours 4 Ti at 2.75 Å, 4 As at 2.77 Å, 6 W at 2.80–3.33 Å
W ×4 at 0.6265 0.1974 0.0000; neighbours 5 As at 2.52–2.62 Å, 4 W at 2.80–3.33 Å, 4 Ti at 3.09–3.15 Å
Volume 152.7 Å³ per formula unit, formation energy −398 kJ/mol

---

PrAuSb2
Space group P4/nmm (No. 129), 8 atoms in the conventional cell, origin choice 2
Cell: a = 4.373 Å, c = 10.211 Å
Pr ×2 at 0.2500 0.2500 0.7545; neighbours 8 Sb at 3.19–3.33 Å, 4 Au at 3.40 Å, 4 Pr at 4.37 Å
Sb ×2 at 0.7500 0.2500 0.0000; neighbours 4 Sb at 3.09 Å, 4 Pr at 3.33 Å
Sb ×2 at 0.2500 0.2500 0.3239; neighbours 4 Au at 2.83 Å, 4 Pr at 3.19 Å
Au ×2 at 0.7500 0.2500 0.5000; neighbours 4 Sb at 2.83 Å, 4 Au at 3.09 Å, 4 Pr at 3.40 Å
Volume 97.6 Å³ per formula unit, formation energy −328 kJ/mol
Same arrangement of atoms: ZrNiP2, HoZnSn2, UAuSb2, CeFeSb2